Relaxed crystal structures (computed, ±0.05 eV/atom)

CuWO4
Space group P-1 (No. 2), 12 atoms in the conventional cell
Cell: a = 4.700 Å, b = 4.865 Å, c = 5.836 Å, α = 88.33 °, β = 82.47 °, γ = 87.50 °
Cu ×2 at 0.5057 0.2457 0.3418
W ×2 at 0.9770 0.2540 0.8268
O ×2 at 0.7494 0.4262 0.6469
O ×2 at 0.7855 0.4289 0.1200
O ×2 at 0.2647 0.0974 0.6189
O ×2 at 0.2180 0.0539 0.0905
Volume 66.1 Å³ per formula unit, formation energy -1.773 eV/atom

ZrTaN2
Space group R-3m (No. 166), 12 atoms in the conventional cell
Cell: a = 3.164 Å, c = 15.406 Å
Zr ×3 at 0.3333 0.6667 0.1667
Ta ×3 at 0.6667 0.3333 0.3333
N ×6 at 0.0000 0.0000 0.2534
Volume 44.5 Å³ per formula unit, formation energy -1.438 eV/atom
Same arrangement of atoms: NaDySe2, MnZrN2, CaCdS2, NaTlO2

Ca2CuO3
Space group Immm (No. 71), 12 atoms in the conventional cell
Cell: a = 3.238 Å, b = 3.767 Å, c = 12.174 Å
Ca ×4 at 0.0000 0.0000 0.3498
Cu ×2 at 0.0000 0.0000 0.0000
O ×2 at 0.0000 0.5000 0.0000
O ×4 at 0.5000 0.5000 0.3399
Volume 74.2 Å³ per formula unit, formation energy -2.462 eV/atom

ScHO2
Space group P2_1/m (No. 11), 8 atoms in the conventional cell
Cell: a = 4.095 Å, b = 3.331 Å, c = 5.538 Å, β = 109.51 °
Sc ×2 at 0.1683 0.2500 0.8134
H ×2 at 0.4898 0.7500 0.5849
O ×2 at 0.7309 0.2500 0.9415
O ×2 at 0.2472 0.7500 0.5630
Volume 35.6 Å³ per formula unit, formation energy -2.890 eV/atom

CaCr2O5
Space group Pmmn (No. 59), 16 atoms in the conventional cell, origin choice 2
Cell: a = 3.797 Å, b = 10.674 Å, c = 4.712 Å
Ca ×2 at 0.2500 0.2500 0.1267
Cr ×4 at 0.7500 0.0932 0.5964
O ×2 at 0.2500 0.7500 0.5673
O ×4 at 0.2500 0.0762 0.5098
O ×4 at 0.7500 0.3808 0.9463
Volume 95.5 Å³ per formula unit, formation energy -2.346 eV/atom

Nd2Fe14Si3
Space group C2/m (No. 12), 38 atoms in the conventional cell
Cell: a = 9.736 Å, b = 8.371 Å, c = 6.445 Å, β = 97.83 °
Nd ×4 at 0.8533 0.5000 0.6673
Fe ×4 at 0.0000 0.7402 0.0000
Fe ×8 at 0.6668 0.6520 0.3210
Fe ×4 at 0.1465 0.5000 0.8438
Fe ×8 at 0.9104 0.7630 0.3344
Fe ×4 at 0.2500 0.7500 0.0000
Si ×4 at 0.6176 0.5000 0.9415
Si ×2 at 0.5000 0.5000 0.5000
Volume 260.2 Å³ per formula unit, formation energy -0.071 eV/atom

BeB4O8
Space group P2_1/c (No. 14), 52 atoms in the conventional cell
Cell: a = 7.354 Å, b = 4.289 Å, c = 18.350 Å, β = 107.78 °
Be ×4 at 0.3934 0.3648 0.7511
B ×4 at 0.2205 0.1231 0.3625
B ×4 at 0.3326 0.6217 0.3153
B ×4 at 0.2136 0.8695 0.4804
B ×4 at 0.9589 0.8093 0.3728
O ×4 at 0.0187 0.0241 0.3326
O ×4 at 0.3034 0.0457 0.4419
O ×4 at 0.0326 0.7455 0.4482
O ×4 at 0.4428 0.4842 0.2756
O ×4 at 0.8083 0.6329 0.3260
O ×4 at 0.3295 0.9467 0.3156
O ×4 at 0.2311 0.4531 0.3499
O ×4 at 0.2977 0.7988 0.5569
Volume 137.8 Å³ per formula unit, formation energy -2.286 eV/atom

Rb2CuPrF6
Space group Fm-3m (No. 225), 40 atoms in the conventional cell
Cell: a = 8.952 Å
Rb ×8 at 0.2500 0.7500 0.7500
Pr ×4 at 0.0000 0.0000 0.0000
Cu ×4 at 0.5000 0.0000 0.0000
F ×24 at 0.7486 0.0000 0.0000
Volume 179.4 Å³ per formula unit, formation energy -3.086 eV/atom
Same arrangement of atoms: La2VReO6, K2NaSbI6, Eu2HfWO6, Rb2CuLuCl6